G7Te10 (R32), G = Al, Ga and In (calculated, from a machine-learned potential, ±3 kJ/mol per atom)

Al7Te10: a 14.350 Å; c 17.873 Å; formation energy -926 kJ/mol. Ga7Te10: a 14.263 Å; c 17.783 Å; formation energy -680 kJ/mol. In7Te10: a 14.810 Å; c 18.818 Å; formation energy -664 kJ/mol.